# Crystal structure (computed, from a machine-learned potential, ±4 kJ/mol per atom)

LuU4S5O4
Space group I4/mmm (No. 139), 28 atoms in the conventional cell
Cell: a = 3.804 Å, c = 34.127 Å
Lu ×2 at 0.5000 0.5000 0.0000; neighbours 6 S at 2.63–2.69 Å
U ×4 at 0.5000 0.5000 0.8081; neighbours 4 O at 2.36 Å, 5 S at 2.89–2.91 Å
U ×4 at 0.5000 0.5000 0.6131; neighbours 4 O at 2.29 Å, 5 S at 2.96–3.74 Å
S ×4 at 0.0000 0.0000 0.7771; neighbours 6 U at 2.89–3.74 Å
S ×4 at 0.5000 0.5000 0.9229; neighbours 1 Lu at 2.63 Å, 4 U at 2.96 Å
S ×2 at 0.0000 0.0000 0.0000; neighbours 4 Lu at 2.69 Å
O ×8 at 0.5000 0.0000 0.6508; neighbours 4 U at 2.29–2.36 Å
Volume 246.9 Å³ per formula unit, formation energy -3828 kJ/mol